## Polymorphs of MnPdTe (calculated, ±0.5 kcal/mol)

A) F-43m, 62.0 Å³ per formula unit, energy above the lowest 0.0 kcal/mol
   Mn: 4 Pd at 2.72 Å, 6 Te at 3.14 Å
   Te: 4 Pd at 2.72 Å, 6 Mn at 3.14 Å
   Pd: 4 Te at 2.72 Å, 4 Mn at 2.72 Å

B) F-43m, 63.8 Å³ per formula unit, energy above the lowest 15.6 kcal/mol
   Mn: 4 Te at 2.75 Å, 6 Pd at 3.17 Å
   Te: 4 Pd at 2.75 Å, 4 Mn at 2.75 Å
   Pd: 4 Te at 2.75 Å, 6 Mn at 3.17 Å